Relaxed crystal structure (computed, machine-learned potential, ±0.03 eV/atom)

### Na8Ga42O67
Space group P1 (No. 1), 117 atoms in the conventional cell
Cell: a = 5.852 Å, b = 11.860 Å, c = 20.300 Å, α = 98.29 °, β = 90.02 °, γ = 104.16 °
Na: neighbours 4 to 7 O at 2.08–3.05 Å
Ga: neighbours 3 to 6 O at 1.77–2.21 Å
O: neighbours 2 to 4 Ga at 1.77–2.21 Å, 0 to 2 Na at 2.08–3.05 Å
Volume 1350.9 Å³ per formula unit, formation energy -2.216 eV/atom